Relaxed crystal structures (calculated, ±0.05 eV per atom)

Sr2CdWO6
Space group I4/m (No. 87), 20 atoms in the conventional cell
Cell: a = 5.687 Å, c = 8.294 Å
Sr ×4 at 0.5000 0.0000 0.2500; neighbours 12 O at 2.56–3.27 Å
Cd ×2 at 0.5000 0.5000 0.0000; neighbours 6 O at 2.23 Å
W ×2 at 0.0000 0.0000 0.0000; neighbours 6 O at 1.91 Å
O ×8 at 0.2074 0.3353 0.5000; neighbours 1 W at 1.91 Å, 1 Cd at 2.24 Å, 4 Sr at 2.56–3.27 Å
O ×4 at 0.0000 0.0000 0.2313; neighbours 1 W at 1.92 Å, 1 Cd at 2.23 Å, 4 Sr at 2.85 Å
Volume 134.1 Å³ per formula unit, formation energy -26.32 eV per formula unit

Li9Nb7V12O48
Space group P1 (No. 1), 76 atoms in the conventional cell
Cell: a = 5.091 Å, b = 10.161 Å, c = 17.377 Å, α = 89.60 °, β = 87.75 °, γ = 89.62 °
Li: neighbours 5 to 6 O at 1.91–2.46 Å
Nb: neighbours 6 O at 1.81–2.27 Å
V: neighbours 4 to 5 O at 1.61–2.25 Å
O: neighbours 0 to 2 Nb at 1.81–2.27 Å, 1 to 2 V at 1.61–2.25 Å, 0 to 2 Li at 1.91–2.46 Å
Volume 898.1 Å³ per formula unit, formation energy -192.70 eV per formula unit

CsMg30TiO32
Space group Pmmm (No. 47), 64 atoms in the conventional cell
Cell: a = 8.523 Å, b = 8.540 Å, c = 8.544 Å
Cs ×1 at 0.5000 0.0000 0.5000; neighbours 14 O at 2.43–3.70 Å
Mg ×1 at 0.5000 0.5000 0.5000; neighbours 6 O at 1.83–2.26 Å
Mg ×1 at 0.0000 0.0000 0.5000; neighbours 6 O at 1.83–2.20 Å
Mg ×1 at 0.0000 0.5000 0.0000; neighbours 6 O at 2.10–2.14 Å
Mg ×1 at 0.5000 0.5000 0.0000; neighbours 6 O at 2.07–2.16 Å
Mg ×1 at 0.0000 0.0000 0.0000; neighbours 6 O at 2.07–2.16 Å
Mg ×1 at 0.5000 0.0000 0.0000; neighbours 6 O at 1.84–2.20 Å
Mg ×4 at 0.7517 0.2489 0.5000; neighbours 6 O at 2.12–2.17 Å
Mg ×4 at 0.7496 0.2490 0.0000; neighbours 6 O at 2.13–2.14 Å
Mg ×4 at 0.7475 0.5000 0.2454; neighbours 6 O at 2.10–2.18 Å
Mg ×4 at 0.7538 0.0000 0.2443; neighbours 6 O at 2.09–2.20 Å
Mg ×4 at 0.0000 0.2474 0.2477; neighbours 6 O at 2.11–2.16 Å
Mg ×4 at 0.5000 0.2536 0.2446; neighbours 6 O at 2.09–2.20 Å
Ti ×1 at 0.0000 0.5000 0.5000; neighbours 6 O at 2.00–2.13 Å
O ×2 at 0.0000 0.5000 0.2510; neighbours 1 Ti at 2.13 Å, 5 Mg at 2.14 Å
O ×2 at 0.5000 0.5000 0.2441; neighbours 6 Mg at 2.09–2.19 Å
O ×2 at 0.0000 0.0000 0.2429; neighbours 6 Mg at 2.08–2.20 Å
O ×2 at 0.5000 0.0000 0.2150; neighbours 5 Mg at 1.84–2.18 Å, 1 Cs at 2.44 Å
O ×8 at 0.7502 0.2507 0.2509; neighbours 6 Mg at 2.13–2.14 Å, 1 Cs at 3.70 Å
O ×2 at 0.7655 0.5000 0.5000; neighbours 1 Ti at 2.00 Å, 5 Mg at 2.15–2.26 Å
O ×2 at 0.7853 0.0000 0.5000; neighbours 5 Mg at 1.83–2.20 Å, 1 Cs at 2.43 Å
O ×2 at 0.7530 0.5000 0.0000; neighbours 6 Mg at 2.10–2.16 Å
O ×2 at 0.7573 0.0000 0.0000; neighbours 6 Mg at 2.07–2.19 Å
O ×2 at 0.0000 0.2570 0.5000; neighbours 1 Ti at 2.07 Å, 5 Mg at 2.12–2.20 Å
O ×2 at 0.5000 0.2860 0.5000; neighbours 5 Mg at 1.83–2.20 Å, 1 Cs at 2.44 Å
O ×2 at 0.0000 0.2533 0.0000; neighbours 6 Mg at 2.11–2.16 Å
O ×2 at 0.5000 0.2578 0.0000; neighbours 6 Mg at 2.07–2.20 Å
Volume 621.9 Å³ per formula unit, formation energy -188.99 eV per formula unit

LiH4Te4O6F8
Space group P1 (No. 1), 23 atoms in the conventional cell
Cell: a = 4.805 Å, b = 6.356 Å, c = 11.305 Å, α = 92.98 °, β = 100.83 °, γ = 110.90 °
Li ×1 at 0.6174 0.6889 0.8460; neighbours 3 F at 1.88–2.12 Å, 2 O at 1.92–2.02 Å
Te ×1 at 0.8079 0.7498 0.1296; neighbours 2 O at 1.81–1.93 Å, 2 F at 2.00–2.04 Å
Te ×1 at 0.8937 0.2373 0.8798; neighbours 1 O at 1.91 Å, 2 F at 2.02–2.06 Å
Te ×1 at 0.4115 0.2237 0.3910; neighbours 2 O at 1.87–1.94 Å, 2 F at 1.95–2.03 Å
Te ×1 at 0.7121 0.7155 0.5856; neighbours 2 O at 1.89 Å, 2 F at 1.94–2.05 Å
H ×1 at 0.2217 0.6939 0.2718; neighbours 1 O at 0.98 Å
H ×1 at 0.1217 0.2980 0.7017; neighbours 1 O at 0.98 Å
H ×1 at 0.7038 0.2301 0.2385; neighbours 1 O at 0.98 Å
H ×1 at 0.1368 0.8094 0.7618; neighbours 1 O at 0.98 Å
O ×1 at 0.7152 0.4342 0.5242; neighbours 2 Te at 1.89–1.94 Å
O ×1 at 0.9079 0.8571 0.9920; neighbours 1 Te at 1.81 Å, 1 Li at 1.92 Å
O ×1 at 0.6056 0.3303 0.2656; neighbours 1 H at 0.98 Å, 1 Te at 1.87 Å
O ×1 at 0.9234 0.7042 0.7435; neighbours 1 H at 0.98 Å, 1 Te at 1.90 Å, 1 Li at 2.02 Å
O ×1 at 0.2025 0.8268 0.2366; neighbours 1 H at 0.98 Å, 1 Te at 1.93 Å
O ×1 at 0.9830 0.1634 0.7289; neighbours 1 H at 0.98 Å, 1 Te at 1.91 Å
F ×1 at 0.3782 0.5251 0.6680; neighbours 1 Te at 2.05 Å, 1 Li at 2.12 Å
F ×1 at 0.3037 0.5025 0.3707; neighbours 1 Te at 2.03 Å
F ×1 at 0.5168 0.9466 0.8083; neighbours 1 Li at 1.91 Å, 1 Te at 2.06 Å
F ×1 at 0.8980 0.0749 0.2000; neighbours 1 Te at 2.04 Å
F ×1 at 0.1120 0.8526 0.5485; neighbours 1 Te at 1.94 Å
F ×1 at 0.6886 0.0631 0.4281; neighbours 1 Te at 1.95 Å
F ×1 at 0.3095 0.4884 0.9119; neighbours 1 Li at 1.88 Å, 1 Te at 2.02 Å
F ×1 at 0.8747 0.4693 0.0773; neighbours 1 Te at 2.00 Å
Volume 314.2 Å³ per formula unit, formation energy -37.18 eV per formula unit

Cs2NaGaCl6
Space group Fm-3m (No. 225), 40 atoms in the conventional cell
Cell: a = 10.211 Å
Cs ×8 at 0.2500 0.2500 0.7500; neighbours 12 Cl at 3.62 Å
Na ×4 at 0.5000 0.0000 0.0000; neighbours 6 Cl at 2.74 Å
Ga ×4 at 0.5000 0.0000 0.5000; neighbours 6 Cl at 2.36 Å
Cl ×24 at 0.2314 0.0000 0.0000; neighbours 1 Ga at 2.36 Å, 1 Na at 2.74 Å, 4 Cs at 3.62 Å
Volume 266.2 Å³ per formula unit, formation energy -19.67 eV per formula unit

TiNi2Zn
Space group Fm-3m (No. 225), 16 atoms in the conventional cell
Cell: a = 5.853 Å
Ti ×4 at 0.0000 0.5000 0.0000; neighbours 8 Ni at 2.53 Å, 6 Zn at 2.93 Å
Zn ×4 at 0.0000 0.0000 0.0000; neighbours 8 Ni at 2.53 Å, 6 Ti at 2.93 Å
Ni ×8 at 0.7500 0.7500 0.2500; neighbours 4 Zn at 2.53 Å, 4 Ti at 2.53 Å, 6 Ni at 2.93 Å
Volume 50.1 Å³ per formula unit, formation energy -1.66 eV per formula unit

* * *

Relaxed crystal structures (±0.05 eV/atom)

### Ho3Cu4Sn4
Space group Immm (No. 71), 22 atoms in the conventional cell
Cell: a = 4.399 Å, b = 6.884 Å, c = 14.500 Å
Ho ×2 at 0.0000 0.5000 0.0000; neighbours 6 Sn at 3.01–3.13 Å, 8 Cu at 3.56 Å, 6 Ho at 3.93–4.40 Å
Ho ×4 at 0.0000 0.0000 0.8685; neighbours 8 Sn at 3.12–3.65 Å, 6 Cu at 3.12–3.15 Å, 5 Ho at 3.81–4.40 Å
Cu ×8 at 0.5000 0.3110 0.8291; neighbours 4 Sn at 2.59–2.70 Å, 3 Cu at 2.60–3.29 Å, 5 Ho at 3.12–3.56 Å
Sn ×4 at 0.5000 0.0000 0.7158; neighbours 6 Cu at 2.64–2.70 Å, 5 Ho at 3.12–3.65 Å
Sn ×4 at 0.0000 0.7020 0.5000; neighbours 2 Cu at 2.59 Å, 1 Sn at 2.78 Å, 6 Ho at 3.01–3.23 Å
Volume 219.5 Å³ per formula unit, formation energy -0.636 eV/atom

### ErRe2O8
Space group Cm (No. 8), 22 atoms in the conventional cell
Cell: a = 10.025 Å, b = 6.285 Å, c = 5.311 Å, β = 92.88 °
Er ×2 at 0.9961 0.0000 0.0100; neighbours 6 O at 2.18–2.28 Å
Re ×2 at 0.6486 0.0000 0.6692; neighbours 5 O at 1.71–2.35 Å
Re ×2 at 0.3420 0.0000 0.3223; neighbours 4 O at 1.77 Å
O ×4 at 0.6069 0.2425 0.8077; neighbours 1 Re at 1.75 Å, 1 Er at 2.26 Å
O ×4 at 0.3856 0.2507 0.1962; neighbours 1 Re at 1.78 Å, 1 Er at 2.18 Å
O ×2 at 0.1645 0.0000 0.2937; neighbours 1 Re at 1.78 Å, 1 Er at 2.21 Å
O ×2 at 0.6265 0.0000 0.3477; neighbours 1 Re at 1.71 Å
O ×2 at 0.4141 0.0000 0.6332; neighbours 2 Re at 1.77–2.35 Å
O ×2 at 0.8223 0.0000 0.7160; neighbours 1 Re at 1.75 Å, 1 Er at 2.28 Å
Volume 167.1 Å³ per formula unit, formation energy -2.055 eV/atom

### Sr3V3N5
Space group P-1 (No. 2), 22 atoms in the conventional cell
Cell: a = 5.780 Å, b = 7.582 Å, c = 8.528 Å, α = 110.14 °, β = 104.65 °, γ = 99.27 °
Sr ×2 at 0.7589 0.4272 0.5978; neighbours 5 N at 2.52–2.95 Å
Sr ×2 at 0.6585 0.8475 0.8901; neighbours 8 N at 2.63–3.28 Å
Sr ×2 at 0.6775 0.6876 0.2265; neighbours 5 N at 2.49–2.73 Å
V ×2 at 0.9044 0.3173 0.9681; neighbours 4 N at 1.90–1.96 Å, 1 V at 2.62 Å
V ×2 at 0.6874 0.9896 0.6015; neighbours 4 N at 1.96–2.04 Å, 2 V at 2.47–2.63 Å
V ×2 at 0.0826 0.8708 0.6976; neighbours 4 N at 1.87–1.94 Å, 1 V at 2.63 Å
N ×2 at 0.9844 0.0983 0.8177; neighbours 3 V at 1.92–1.98 Å, 3 Sr at 2.52–2.79 Å
N ×2 at 0.7447 0.7305 0.5396; neighbours 2 V at 1.94 Å, 4 Sr at 2.49–3.01 Å
N ×2 at 0.7643 0.5180 0.9163; neighbours 2 V at 1.90–1.96 Å, 4 Sr at 2.50–2.73 Å
N ×2 at 0.3512 0.9435 0.6141; neighbours 3 V at 1.94–2.04 Å, 3 Sr at 2.63–2.95 Å
N ×2 at 0.1854 0.7593 0.8579; neighbours 2 V at 1.87–1.92 Å, 4 Sr at 2.63–3.28 Å
Volume 163.3 Å³ per formula unit, formation energy -0.915 eV/atom